# Crystal structure (calculated, ±0.05 eV per atom)

Y11Ge10
Space group I4/mmm (No. 139), 84 atoms in the conventional cell
Cell: a = 10.836 Å, c = 16.337 Å
Y ×4 at 0.5000 0.5000 0.6594
Y ×8 at 0.3195 0.3195 0.0000
Y ×16 at 0.5000 0.8236 0.6024
Y ×16 at 0.5000 0.7519 0.8105
Ge ×16 at 0.7091 0.7091 0.6821
Ge ×4 at 0.5000 0.5000 0.8868
Ge ×8 at 0.1197 0.1197 0.0000
Ge ×4 at 0.5000 0.0000 0.7500
Ge ×8 at 0.6391 0.0000 0.5000
Volume 479.5 Å³ per formula unit, formation energy -20.33 eV per formula unit
Same arrangement of atoms: Dy11Ge10